Relaxed crystal structures (calculated, ±0.05 eV per atom)

Li2CoBO4
Space group C2/m (No. 12), 32 atoms in the conventional cell
Cell: a = 6.877 Å, b = 7.065 Å, c = 6.071 Å, β = 91.72 °
Li ×4 at 0.3212 0.0000 0.7113; neighbours 4 O at 1.87–2.13 Å
Li ×4 at 0.5000 0.3226 0.5000; neighbours 4 O at 1.90–1.92 Å
Co ×4 at 0.5000 0.3013 0.0000; neighbours 4 O at 1.79–1.95 Å
B ×4 at 0.3141 0.0000 0.2510; neighbours 4 O at 1.38–1.56 Å
O ×4 at 0.1951 0.0000 0.0274; neighbours 1 B at 1.56 Å, 2 Co at 1.95 Å, 1 Li at 2.13 Å
O ×4 at 0.1980 0.0000 0.4328; neighbours 1 B at 1.38 Å, 3 Li at 1.87–1.90 Å
O ×8 at 0.4471 0.8307 0.2432; neighbours 1 B at 1.51 Å, 1 Co at 1.79 Å, 2 Li at 1.92–2.00 Å
Volume 73.7 Å³ per formula unit, formation energy -16.35 eV per formula unit

Na2Nb2P6O21
Space group P6_3/m (No. 176), 62 atoms in the conventional cell
Cell: a = 9.006 Å, c = 12.565 Å
Na ×2 at 0.0000 0.0000 0.5000; neighbours 6 O at 2.35 Å
Na ×2 at 0.0000 0.0000 0.7500; neighbours 6 O at 2.33 Å
Nb ×4 at 0.6667 0.3333 0.5284; neighbours 6 O at 1.94–1.96 Å
P ×12 at 0.3368 0.9754 0.6346; neighbours 4 O at 1.46–1.59 Å
O ×6 at 0.3785 0.9325 0.7500; neighbours 2 P at 1.59 Å
O ×12 at 0.4816 0.1625 0.6149; neighbours 1 P at 1.55 Å, 1 Nb at 1.94 Å
O ×12 at 0.3721 0.8585 0.5635; neighbours 1 P at 1.53 Å, 1 Nb at 1.96 Å
O ×12 at 0.1641 0.9513 0.6262; neighbours 1 P at 1.46 Å, 2 Na at 2.33–2.35 Å
Volume 441.3 Å³ per formula unit, formation energy -79.87 eV per formula unit
Same arrangement of atoms: Na2Ta2P6O21

KVH2SeO7
Space group P2_1/c (No. 14), 48 atoms in the conventional cell
Cell: a = 7.342 Å, b = 10.477 Å, c = 10.240 Å, β = 131.87 °
K ×4 at 0.3342 0.5736 0.7569; neighbours 10 O at 2.74–3.36 Å
V ×4 at 0.0821 0.5884 0.2466; neighbours 6 O at 1.63–2.22 Å
H ×4 at 0.5591 0.6218 0.5292; neighbours 1 O at 0.97 Å
H ×4 at 0.5528 0.6655 0.3801; neighbours 1 O at 0.98 Å
Se ×4 at 0.9008 0.6991 0.8619; neighbours 4 O at 1.61–1.67 Å
O ×4 at 0.1199 0.6873 0.0741; neighbours 1 Se at 1.63 Å, 1 V at 2.22 Å, 1 K at 2.89 Å
O ×4 at 0.2435 0.4390 0.2299; neighbours 1 Se at 1.67 Å, 1 V at 2.04 Å, 1 K at 3.01 Å
O ×4 at 0.8002 0.5481 0.0818; neighbours 1 V at 1.63 Å, 2 K at 2.74–2.77 Å
O ×4 at 0.4550 0.6591 0.4131; neighbours 2 H at 0.97 Å, 1 V at 2.17 Å, 1 K at 3.05 Å
O ×4 at 0.6943 0.8021 0.8024; neighbours 1 Se at 1.61 Å, 2 K at 2.89–3.36 Å
O ×4 at 0.1324 0.5353 0.4176; neighbours 1 V at 1.63 Å, 2 K at 2.75–2.84 Å
O ×4 at 0.0196 0.7306 0.7738; neighbours 1 Se at 1.65 Å, 1 V at 2.01 Å, 1 K at 2.93 Å
Volume 146.6 Å³ per formula unit, formation energy -19.01 eV per formula unit

HgGd2O4
Space group C2/m (No. 12), 28 atoms in the conventional cell
Cell: a = 13.598 Å, b = 3.667 Å, c = 10.083 Å, β = 122.01 °
Gd ×4 at 0.8806 0.5000 0.5402; neighbours 7 O at 2.26–2.48 Å
Gd ×4 at 0.8393 0.0000 0.1994; neighbours 7 O at 2.24–2.55 Å
Hg ×4 at 0.6137 0.5000 0.1617; neighbours 2 O at 1.98 Å
O ×4 at 0.7667 0.0000 0.3859; neighbours 4 Gd at 2.37–2.55 Å
O ×4 at 0.7021 0.5000 0.0561; neighbours 1 Hg at 1.98 Å, 3 Gd at 2.33–2.46 Å
O ×4 at 0.9642 0.0000 0.7194; neighbours 1 Hg at 1.98 Å, 3 Gd at 2.34–2.40 Å
O ×4 at 0.9179 0.5000 0.3468; neighbours 4 Gd at 2.24–2.34 Å
Volume 106.6 Å³ per formula unit, formation energy -20.30 eV per formula unit

* * *

Relaxed crystal structures (±1.2 kcal/mol per atom)

Pr2Ni2Sn
Space group Immm (No. 71), 10 atoms in the conventional cell
Cell: a = 4.343 Å, b = 5.705 Å, c = 8.528 Å
Pr ×4 at 0.5000 0.5000 0.7038; neighbours 6 Ni at 3.01–3.04 Å, 4 Sn at 3.33 Å, 8 Pr at 3.48–5.05 Å
Ni ×4 at 0.0000 0.7145 0.5000; neighbours 1 Ni at 2.45 Å, 2 Sn at 2.71 Å, 6 Pr at 3.01–3.04 Å
Sn ×2 at 0.0000 0.5000 0.0000; neighbours 4 Ni at 2.71 Å, 8 Pr at 3.33 Å
Volume 105.7 Å³ per formula unit, formation energy -71 kcal/mol

Na3B6PO13
Space group Pnma (No. 62), 92 atoms in the conventional cell
Cell: a = 9.345 Å, b = 16.100 Å, c = 6.671 Å
Na ×4 at 0.0604 0.7500 0.7524; neighbours 8 O at 2.32–2.56 Å
Na ×8 at 0.9390 0.3652 0.7425; neighbours 8 O at 2.44–2.67 Å
B ×8 at 0.3165 0.4512 0.1899; neighbours 3 O at 1.34–1.38 Å
B ×8 at 0.4364 0.9487 0.6961; neighbours 3 O at 1.34–1.38 Å
B ×8 at 0.3099 0.8298 0.5380; neighbours 4 O at 1.41–1.49 Å
P ×4 at 0.8107 0.7500 0.3270; neighbours 4 O at 1.50–1.58 Å
O ×8 at 0.5596 0.1249 0.3962; neighbours 2 B at 1.34–1.49 Å, 2 Na at 2.50–2.67 Å
O ×8 at 0.1865 0.1718 0.8163; neighbours 1 B at 1.48 Å, 1 P at 1.58 Å, 2 Na at 2.44–2.47 Å
O ×8 at 0.3106 0.9913 0.7342; neighbours 2 B at 1.38 Å, 1 Na at 2.61 Å
O ×8 at 0.6802 0.6224 0.9038; neighbours 2 B at 1.34–1.49 Å, 2 Na at 2.53–2.56 Å
O ×8 at 0.0587 0.9903 0.7471; neighbours 2 B at 1.38 Å, 1 Na at 2.58 Å
O ×4 at 0.5525 0.2500 0.9431; neighbours 1 P at 1.50 Å, 3 Na at 2.32–2.47 Å
O ×4 at 0.8300 0.2500 0.9340; neighbours 1 P at 1.50 Å, 3 Na at 2.33–2.47 Å
O ×4 at 0.6942 0.2500 0.3751; neighbours 2 B at 1.41 Å, 2 Na at 2.45–2.52 Å
Volume 250.9 Å³ per formula unit, formation energy -1418 kcal/mol